Relaxed crystal structure (computed, ±0.05 eV/atom)

Ag3Sb
Space group Pmmn (No. 59), 8 atoms in the conventional cell, origin choice 2
Cell: a = 4.807 Å, b = 5.961 Å, c = 5.216 Å
Ag ×2 at 0.2500 0.2500 0.8296; neighbours 8 Ag at 2.94–3.06 Å, 4 Sb at 2.98 Å
Ag ×4 at 0.7500 0.5011 0.6574; neighbours 8 Ag at 2.91–3.06 Å, 4 Sb at 2.95–3.06 Å
Sb ×2 at 0.7500 0.2500 0.1701; neighbours 12 Ag at 2.95–3.06 Å
Volume 74.7 Å³ per formula unit, formation energy 0.002 eV/atom